Crystal structure (computed, ±0.7 kcal/mol per atom)

RbIO2
Space group I4_1/a (No. 88), 32 atoms in the conventional cell, origin choice 2
Cell: a = 7.478 Å, c = 15.531 Å
Rb ×8 at 0.5000 0.5000 0.5000; neighbours 4 O at 2.68–3.24 Å
I ×8 at 0.0000 0.0000 0.5000; neighbours 2 O at 2.17 Å
O ×16 at 0.0594 0.8279 0.6089; neighbours 1 O at 1.46 Å, 1 I at 2.17 Å, 2 Rb at 2.68–3.24 Å
Volume 108.6 Å³ per formula unit, formation energy -54 kcal/mol